# Polymorphs of Cs3Li2Br5 (calculated, machine-learned potential, ±7 meV/atom)

a) Cm, 325.2 Å³ per formula unit, relative energy 0 meV/atom
   Cs: 9 Br at 3.60–4.46 Å
   Cs: 8 Br at 3.63–3.72 Å
   Li: 4 Br at 2.48–2.53 Å
   Br: 8 Cs at 3.70–3.72 Å
   Br: 3 Li at 2.53 Å, 3 Cs at 3.60–4.46 Å
   Br: 1 Li at 2.48 Å, 6 Cs at 3.63–3.76 Å

b) Imm2, 325.3 Å³ per formula unit, relative energy 0 meV/atom
   Cs: 9 Br at 3.61–4.46 Å
   Cs: 8 Br at 3.64–3.72 Å
   Li: 4 Br at 2.48–2.53 Å
   Br: 8 Cs at 3.70 Å
   Br: 3 Li at 2.53 Å, 3 Cs at 3.61–4.46 Å
   Br: 1 Li at 2.48 Å, 6 Cs at 3.64–3.75 Å

---

# Lowest-energy products of mixtures of solids, 0 K

CsBr + BeBr2: no products of lower energy found
2 BF3 + 5 Cr -> 2 CrB + 3 CrF2   -185 ± 20 kJ/mol
OsSe2 + Er2Se3: no products of lower energy found
SnS + NiS: no products of lower energy found
AlN + Ta3N5: no products of lower energy found
SnSe + Ga -> Sn + GaSe   -41 ± 11 kJ/mol